Crystal structure (computed, machine-learned potential, ±0.03 eV/atom)

### MgNb4O10
Space group Pm (No. 6), 15 atoms in the conventional cell
Cell: a = 6.502 Å, b = 3.964 Å, c = 7.432 Å, β = 91.62 °
Mg ×1 at 0.3418 0.0000 0.4446; neighbours 6 O at 2.04–2.40 Å
Nb ×1 at 0.2094 0.0000 0.0445; neighbours 6 O at 1.81–2.35 Å
Nb ×1 at 0.7762 0.0000 0.2783; neighbours 6 O at 1.75–2.28 Å
Nb ×1 at 0.2449 0.5000 0.7467; neighbours 6 O at 1.87–2.21 Å
Nb ×1 at 0.7980 0.5000 0.9226; neighbours 6 O at 1.80–2.27 Å
O ×1 at 0.1299 0.5000 0.0241; neighbours 4 Nb at 2.05–2.27 Å
O ×1 at 0.4538 0.0000 0.1681; neighbours 2 Nb at 1.81–2.23 Å, 1 Mg at 2.20 Å
O ×1 at 0.7606 0.5000 0.2046; neighbours 3 Nb at 2.06–2.12 Å
O ×1 at 0.0652 0.0000 0.2977; neighbours 2 Nb at 1.88–2.13 Å, 1 Mg at 2.08 Å
O ×1 at 0.6602 0.0000 0.4878; neighbours 1 Nb at 1.75 Å, 1 Mg at 2.09 Å
O ×1 at 0.3179 0.5000 0.5057; neighbours 1 Nb at 1.87 Å, 2 Mg at 2.04 Å
O ×1 at 0.9367 0.5000 0.7117; neighbours 2 Nb at 1.83–2.01 Å
O ×1 at 0.2481 0.0000 0.7540; neighbours 3 Nb at 1.98–2.18 Å, 1 Mg at 2.40 Å
O ×1 at 0.5276 0.5000 0.8626; neighbours 2 Nb at 1.80–2.01 Å
O ×1 at 0.8539 0.0000 0.9804; neighbours 4 Nb at 2.06–2.35 Å
Volume 191.5 Å³ per formula unit, formation energy -2.741 eV/atom

---

Mg6MNbO8, M = Ti, Mn, Co and Cu, space group P4/mmm (No. 123) (±0.03 eV per atom)

| compound | a (Å) | c (Å) | energy of formation (eV per formula unit) |
| --- | --- | --- | --- |
| Mg6TiNbO8 | 4.299 | 8.567 | −42.43 |
| Mg6MnNbO8 | 4.303 | 8.605 | −42.29 |
| Mg6CoNbO8 | 4.243 | 8.599 | −41.22 |
| Mg6CuNbO8 | 4.227 | 8.787 | −41.33 |

---

Polymorphs of LiMg6Nb (±7 meV/atom)

A) P4/mmm, 166.8 Å³ per formula unit, relative energy 0 meV/atom; a = 6.120 Å, c = 4.455 Å
   Li (0.000, 0.000, 0.500): 12 Mg at 3.06–3.16 Å
   Mg (0.000, 0.500, 0.500): 2 Nb at 3.06 Å, 2 Li at 3.06 Å, 8 Mg at 3.11 Å
   Mg (0.260, 0.260, 0.000): 8 Mg at 2.94–3.18 Å, 2 Nb at 3.05 Å, 2 Li at 3.16 Å
   Nb (0.500, 0.500, 0.500): 12 Mg at 3.05 Å

B) P-6m2, 166.7 Å³ per formula unit, relative energy 2 meV/atom; a = 6.238 Å, c = 4.944 Å
   Li (0.000, 0.000, 0.500): 12 Mg at 3.06–3.12 Å
   Mg (0.508, 0.492, 0.500): 8 Mg at 2.97–3.26 Å, 2 Nb at 3.01 Å, 2 Li at 3.12 Å
   Mg (0.167, 0.833, 0.000): 2 Li at 3.06 Å, 8 Mg at 3.08–3.12 Å, 2 Nb at 3.12 Å
   Nb (0.667, 0.333, 0.000): 12 Mg at 3.01–3.12 Å

---

Crystal structures (±0.7 kcal/mol per atom)

### Mg14SnNbO16
Space group Pm (No. 6), 32 atoms in the conventional cell
Cell: a = 4.350 Å, b = 8.517 Å, c = 8.630 Å, β = 90.63 °
Mg ×1 at 0.0008 0.5000 0.0006; neighbours 6 O at 1.96–2.20 Å
Mg ×1 at 0.0055 0.5000 0.5003; neighbours 6 O at 2.02–2.18 Å
Mg ×1 at 0.4833 0.0000 0.2539; neighbours 6 O at 2.03–2.24 Å
Mg ×1 at 0.5158 0.0000 0.7442; neighbours 6 O at 2.01–2.46 Å
Mg ×1 at 0.5006 0.5000 0.2515; neighbours 6 O at 2.11–2.18 Å
Mg ×1 at 0.5099 0.5000 0.7511; neighbours 6 O at 2.13–2.18 Å
Mg ×2 at 0.4930 0.2564 0.0029; neighbours 6 O at 2.08–2.25 Å
Mg ×2 at 0.5061 0.2557 0.4997; neighbours 6 O at 2.08–2.18 Å
Mg ×2 at 0.9984 0.2574 0.2512; neighbours 6 O at 2.07–2.20 Å
Mg ×2 at 0.0115 0.2560 0.7471; neighbours 6 O at 2.08–2.21 Å
Nb ×1 at 0.0083 0.0000 0.4922; neighbours 6 O at 2.10–2.24 Å
Sn ×1 at 0.9511 0.0000 0.9902; neighbours 6 O at 1.97–2.41 Å
O ×2 at 0.0100 0.2694 0.0031; neighbours 5 Mg at 1.96–2.25 Å, 1 Sn at 2.31 Å
O ×2 at 0.0055 0.2634 0.5001; neighbours 5 Mg at 2.02–2.18 Å, 1 Nb at 2.24 Å
O ×2 at 0.4988 0.2522 0.2527; neighbours 6 Mg at 2.11–2.18 Å
O ×2 at 0.5135 0.2497 0.7504; neighbours 6 Mg at 2.13–2.18 Å
O ×1 at 0.4007 0.0000 0.0223; neighbours 2 Sn at 1.97–2.41 Å, 4 Mg at 2.03–2.46 Å
O ×1 at 0.5095 0.0000 0.4982; neighbours 4 Mg at 2.11–2.18 Å, 2 Nb at 2.17 Å
O ×1 at 0.5055 0.5000 0.0006; neighbours 6 Mg at 2.08–2.20 Å
O ×1 at 0.5053 0.5000 0.5019; neighbours 6 Mg at 2.08–2.18 Å
O ×1 at 0.9677 0.0000 0.2417; neighbours 4 Mg at 2.11–2.24 Å, 1 Nb at 2.17 Å, 1 Sn at 2.17 Å
O ×1 at 0.0550 0.0000 0.7349; neighbours 4 Mg at 2.01–2.35 Å, 1 Nb at 2.10 Å, 1 Sn at 2.25 Å
O ×1 at 0.0004 0.5000 0.2531; neighbours 6 Mg at 2.07–2.18 Å
O ×1 at 0.0097 0.5000 0.7490; neighbours 6 Mg at 2.08–2.18 Å
Volume 319.7 Å³ per formula unit, formation energy −2013 kcal/mol

### Mg14SnNbO16
Space group P1 (No. 1), 32 atoms in the conventional cell
Cell: a = 4.362 Å, b = 8.543 Å, c = 8.556 Å, α = 89.99 °, β = 89.44 °, γ = 89.84 °
Mg ×1 at 0.0024 0.9999 0.5029; neighbours 6 O at 1.97–2.20 Å
Mg ×1 at 0.0020 0.5008 0.9997; neighbours 6 O at 1.98–2.20 Å
Mg ×1 at 0.4902 0.9995 0.7434; neighbours 6 O at 2.07–2.21 Å
Mg ×1 at 0.5001 0.9997 0.2590; neighbours 6 O at 2.07–2.38 Å
Mg ×1 at 0.5044 0.5002 0.7536; neighbours 6 O at 2.11–2.19 Å
Mg ×1 at 0.5067 0.5002 0.2454; neighbours 6 O at 2.10–2.19 Å
Mg ×1 at 0.4924 0.7440 0.9983; neighbours 6 O at 2.08–2.25 Å
Mg ×1 at 0.5052 0.7535 0.5006; neighbours 6 O at 2.11–2.18 Å
Mg ×1 at 0.4952 0.2567 0.9985; neighbours 6 O at 2.08–2.27 Å
Mg ×1 at 0.5059 0.2462 0.5007; neighbours 6 O at 2.10–2.18 Å
Mg ×1 at 0.0020 0.7478 0.7483; neighbours 6 O at 2.12–2.19 Å
Mg ×1 at 0.0060 0.7486 0.2529; neighbours 6 O at 2.12–2.19 Å
Mg ×1 at 0.0032 0.2526 0.7485; neighbours 6 O at 2.12–2.19 Å
Mg ×1 at 0.0070 0.2517 0.2526; neighbours 6 O at 2.13–2.19 Å
Nb ×1 at 0.0058 0.4999 0.4998; neighbours 6 O at 2.18–2.22 Å
Sn ×1 at 0.9540 0.0013 0.0050; neighbours 6 O at 1.97–2.41 Å
O ×1 at 0.0076 0.7336 0.9989; neighbours 5 Mg at 1.99–2.25 Å, 1 Sn at 2.30 Å
O ×1 at 0.0054 0.7598 0.5010; neighbours 5 Mg at 2.05–2.18 Å, 1 Nb at 2.22 Å
O ×1 at 0.0156 0.2689 0.9986; neighbours 5 Mg at 1.98–2.27 Å, 1 Sn at 2.30 Å
O ×1 at 0.0054 0.2400 0.5009; neighbours 5 Mg at 2.05–2.18 Å, 1 Nb at 2.22 Å
O ×1 at 0.5036 0.7480 0.7483; neighbours 6 Mg at 2.12–2.19 Å
O ×1 at 0.5078 0.7505 0.2500; neighbours 6 Mg at 2.13–2.19 Å
O ×1 at 0.5049 0.2514 0.7491; neighbours 6 Mg at 2.13–2.19 Å
O ×1 at 0.5087 0.2492 0.2495; neighbours 6 Mg at 2.13–2.19 Å
O ×1 at 0.4036 0.9960 0.9858; neighbours 2 Sn at 1.97–2.41 Å, 4 Mg at 2.10–2.38 Å
O ×1 at 0.5074 1.0000 0.5019; neighbours 6 Mg at 2.07–2.20 Å
O ×1 at 0.5068 0.5005 0.9999; neighbours 6 Mg at 2.08–2.20 Å
O ×1 at 0.5059 0.4997 0.4988; neighbours 4 Mg at 2.17 Å, 2 Nb at 2.18 Å
O ×1 at 0.9978 0.9998 0.7362; neighbours 5 Mg at 2.00–2.21 Å, 1 Sn at 2.31 Å
O ×1 at 0.0263 0.9996 0.2724; neighbours 5 Mg at 1.97–2.30 Å, 1 Sn at 2.31 Å
O ×1 at 0.0051 0.5003 0.7595; neighbours 5 Mg at 2.06–2.19 Å, 1 Nb at 2.22 Å
O ×1 at 0.0055 0.5002 0.2398; neighbours 5 Mg at 2.05–2.19 Å, 1 Nb at 2.22 Å
Volume 318.8 Å³ per formula unit, formation energy −2020 kcal/mol

### SrMg6NbO8
Space group P4/mmm (No. 123), 16 atoms in the conventional cell
Cell: a = 4.451 Å, c = 8.905 Å
Sr ×1 at 0.0000 0.0000 0.0000; neighbours 6 O at 2.23–2.30 Å
Mg ×1 at 0.5000 0.5000 0.0000; neighbours 6 O at 2.23–2.26 Å
Mg ×1 at 0.5000 0.5000 0.5000; neighbours 6 O at 2.20–2.23 Å
Mg ×4 at 0.0000 0.5000 0.2559; neighbours 6 O at 2.17–2.28 Å
Nb ×1 at 0.0000 0.0000 0.5000; neighbours 6 O at 2.15–2.23 Å
O ×2 at 0.0000 0.0000 0.2588; neighbours 1 Nb at 2.15 Å, 4 Mg at 2.23 Å, 1 Sr at 2.30 Å
O ×2 at 0.5000 0.5000 0.2535; neighbours 6 Mg at 2.20–2.26 Å
O ×2 at 0.0000 0.5000 0.0000; neighbours 4 Mg at 2.23–2.28 Å, 2 Sr at 2.23 Å
O ×2 at 0.0000 0.5000 0.5000; neighbours 4 Mg at 2.17–2.23 Å, 2 Nb at 2.23 Å
Volume 176.4 Å³ per formula unit, formation energy −955 kcal/mol

### SrMg6NbO8
Space group P4/mmm (No. 123), 16 atoms in the conventional cell
Cell: a = 4.454 Å, c = 8.735 Å
Sr ×1 at 0.0000 0.0000 0.0000; neighbours 6 O at 2.23–2.39 Å
Mg ×1 at 0.0000 0.0000 0.5000; neighbours 6 O at 1.97–2.23 Å
Mg ×1 at 0.5000 0.5000 0.5000; neighbours 6 O at 2.06–2.23 Å
Mg ×4 at 0.5000 0.0000 0.7342; neighbours 6 O at 2.05–2.32 Å
Nb ×1 at 0.5000 0.5000 0.0000; neighbours 6 O at 2.23–2.30 Å
O ×2 at 0.0000 0.0000 0.7261; neighbours 5 Mg at 1.97–2.23 Å, 1 Sr at 2.39 Å
O ×2 at 0.5000 0.5000 0.7362; neighbours 5 Mg at 2.06–2.23 Å, 1 Nb at 2.30 Å
O ×2 at 0.5000 0.0000 0.0000; neighbours 2 Nb at 2.23 Å, 2 Sr at 2.23 Å, 2 Mg at 2.32 Å
O ×2 at 0.5000 0.0000 0.5000; neighbours 6 Mg at 2.05–2.23 Å
Volume 173.3 Å³ per formula unit, formation energy −981 kcal/mol

### SrMg14NbO16
Space group P4/mmm (No. 123), 32 atoms in the conventional cell
Cell: a = 8.584 Å, c = 4.355 Å
Sr ×1 at 0.5000 0.5000 0.0000; neighbours 6 O at 2.18–2.32 Å
Mg ×2 at 0.5000 0.0000 0.0000; neighbours 6 O at 1.97–2.18 Å
Mg ×4 at 0.5000 0.7595 0.5000; neighbours 6 O at 2.06–2.23 Å
Mg ×4 at 0.0000 0.7465 0.5000; neighbours 6 O at 2.12–2.18 Å
Mg ×4 at 0.7533 0.7533 0.0000; neighbours 6 O at 2.12–2.18 Å
Nb ×1 at 0.0000 0.0000 0.0000; neighbours 6 O at 2.18–2.22 Å
O ×4 at 0.7703 0.5000 0.0000; neighbours 5 Mg at 1.97–2.18 Å, 1 Sr at 2.32 Å
O ×4 at 0.7409 0.0000 0.0000; neighbours 5 Mg at 2.07–2.18 Å, 1 Nb at 2.22 Å
O ×4 at 0.7506 0.7506 0.5000; neighbours 6 Mg at 2.14–2.18 Å
O ×1 at 0.5000 0.5000 0.5000; neighbours 2 Sr at 2.18 Å, 4 Mg at 2.23 Å
O ×2 at 0.5000 0.0000 0.5000; neighbours 6 Mg at 2.06–2.18 Å
O ×1 at 0.0000 0.0000 0.5000; neighbours 4 Mg at 2.18 Å, 2 Nb at 2.18 Å
Volume 320.9 Å³ per formula unit, formation energy −2116 kcal/mol

### MgTb2Nb2O8
Space group P1 (No. 1), 13 atoms in the conventional cell
Cell: a = 5.372 Å, b = 5.445 Å, c = 5.454 Å, α = 88.39 °, β = 84.41 °, γ = 84.34 °
Tb ×1 at 0.0014 0.2723 0.2334; neighbours 8 O at 2.31–2.63 Å
Tb ×1 at 0.9995 0.7643 0.7429; neighbours 8 O at 2.31–2.57 Å
Mg ×1 at 0.4997 0.6217 0.8893; neighbours 4 O at 1.90–1.99 Å
Nb ×1 at 0.5036 0.7673 0.3690; neighbours 6 O at 1.88–2.38 Å
Nb ×1 at 0.4969 0.1414 0.7397; neighbours 6 O at 1.87–2.36 Å
O ×1 at 0.3063 0.9282 0.0187; neighbours 1 Mg at 1.99 Å, 2 Nb at 2.13–2.38 Å, 2 Tb at 2.57–2.59 Å
O ×1 at 0.7596 0.6170 0.1027; neighbours 1 Mg at 1.90 Å, 1 Nb at 2.03 Å, 2 Tb at 2.31–2.40 Å
O ×1 at 0.2294 0.5765 0.4048; neighbours 1 Nb at 1.88 Å, 2 Tb at 2.32–2.41 Å
O ×1 at 0.7500 0.0044 0.4495; neighbours 2 Nb at 2.02–2.09 Å, 2 Tb at 2.31–2.45 Å
O ×1 at 0.6936 0.4904 0.5830; neighbours 1 Mg at 1.99 Å, 2 Nb at 2.12–2.36 Å, 2 Tb at 2.55–2.63 Å
O ×1 at 0.2484 0.0566 0.5061; neighbours 2 Nb at 2.03–2.09 Å, 2 Tb at 2.31–2.44 Å
O ×1 at 0.2405 0.4077 0.8904; neighbours 1 Mg at 1.90 Å, 1 Nb at 2.03 Å, 2 Tb at 2.31–2.39 Å
O ×1 at 0.7711 0.1028 0.9299; neighbours 1 Nb at 1.87 Å, 2 Tb at 2.31–2.41 Å
Volume 157.9 Å³ per formula unit, formation energy −922 kcal/mol

### Mg2TiNb2O8
Space group P-1 (No. 2), 26 atoms in the conventional cell
Cell: a = 5.111 Å, b = 5.828 Å, c = 9.771 Å, α = 104.80 °, β = 91.65 °, γ = 91.76 °
Mg ×2 at 0.7518 0.1376 0.5418; neighbours 6 O at 1.94–2.29 Å
Mg ×2 at 0.7375 0.5848 0.4535; neighbours 6 O at 1.94–2.47 Å
Ti ×2 at 0.7321 0.3566 0.9982; neighbours 6 O at 1.86–2.05 Å
Nb ×2 at 0.7812 0.9872 0.2327; neighbours 6 O at 1.91–2.22 Å, 1 Nb at 2.71 Å
Nb ×2 at 0.7734 0.7445 0.7615; neighbours 6 O at 1.94–2.16 Å, 1 Nb at 2.71 Å
O ×2 at 0.1101 0.9101 0.1187; neighbours 1 Ti at 1.90 Å, 2 Nb at 2.04–2.11 Å
O ×2 at 0.4059 0.8009 0.8661; neighbours 1 Ti at 1.93 Å, 2 Nb at 2.00–2.16 Å
O ×2 at 0.5870 0.6750 0.1029; neighbours 2 Ti at 1.86–2.05 Å, 1 Nb at 2.13 Å
O ×2 at 0.9165 0.5690 0.8890; neighbours 1 Nb at 1.94 Å, 2 Ti at 2.05 Å
O ×2 at 0.4352 0.0837 0.3653; neighbours 3 Mg at 1.99–2.47 Å, 2 Nb at 2.07–2.22 Å
O ×2 at 0.0608 0.7053 0.6193; neighbours 3 Mg at 1.99–2.25 Å, 2 Nb at 2.03–2.11 Å
O ×2 at 0.3765 0.5469 0.3804; neighbours 3 Mg at 1.94–2.06 Å, 1 Nb at 2.01 Å
O ×2 at 0.1200 0.1566 0.6197; neighbours 1 Nb at 1.91 Å, 3 Mg at 1.96–2.15 Å
Volume 140.5 Å³ per formula unit, formation energy −884 kcal/mol

### Mg6TiNbO8
Space group Pmm2 (No. 25), 16 atoms in the conventional cell
Cell: a = 4.185 Å, b = 8.591 Å, c = 4.274 Å
Mg ×1 at 0.5000 0.0000 0.0020; neighbours 6 O at 2.09–2.14 Å
Mg ×1 at 0.0000 0.0000 0.4984; neighbours 6 O at 2.05–2.14 Å
Mg ×2 at 0.5000 0.7556 0.5046; neighbours 6 O at 2.09–2.20 Å
Mg ×2 at 0.0000 0.7555 0.9957; neighbours 6 O at 2.09–2.20 Å
Ti ×1 at 0.5000 0.5000 0.0489; neighbours 6 O at 2.12–2.22 Å, 2 Nb at 2.71 Å
Nb ×1 at 0.0000 0.5000 0.4533; neighbours 6 O at 2.12–2.26 Å, 2 Ti at 2.71 Å
O ×2 at 0.5000 0.7570 0.0006; neighbours 5 Mg at 2.09–2.15 Å, 1 Ti at 2.22 Å
O ×2 at 0.0000 0.7615 0.5004; neighbours 5 Mg at 2.05–2.16 Å, 1 Nb at 2.26 Å
O ×1 at 0.5000 0.5000 0.5450; neighbours 2 Ti at 2.12–2.15 Å, 2 Nb at 2.13 Å, 2 Mg at 2.20 Å
O ×1 at 0.5000 0.0000 0.5016; neighbours 6 Mg at 2.09–2.14 Å
O ×1 at 0.0000 0.5000 0.9494; neighbours 2 Nb at 2.12–2.15 Å, 2 Ti at 2.14 Å, 2 Mg at 2.20 Å
O ×1 at 0.0000 0.0000 0.9989; neighbours 6 Mg at 2.09–2.14 Å
Volume 153.7 Å³ per formula unit, formation energy −1016 kcal/mol

---

Mg6NbGO8, G = V, Fe, Ni and Zn, space group P4/mmm (No. 123)

compound   a (Å)  c (Å)  G–O distance (Å)  energy of formation (kcal/mol)
Mg6NbVO8   4.282  8.573  2.08              -978
Mg6NbFeO8  4.288  8.530  2.06              -950
Mg6NbNiO8  4.187  8.945  2.09              -951
Mg6NbZnO8  4.286  8.523  2.03              -965